# Relaxed crystal structures (calculated, machine-learned potential, ±5 kJ/mol per atom)

### MnRh2Ga
Space group P4/mmm (No. 123), 4 atoms in the conventional cell
Cell: a = 3.013 Å, c = 6.030 Å
Mn ×1 at 0.0000 0.0000 0.5000; neighbours 8 Rh at 2.64 Å, 4 Mn at 3.01 Å, 2 Ga at 3.01 Å
Ga ×1 at 0.0000 0.0000 0.0000; neighbours 8 Rh at 2.58 Å, 4 Ga at 3.01 Å, 2 Mn at 3.01 Å
Rh ×2 at 0.5000 0.5000 0.2407; neighbours 4 Ga at 2.58 Å, 4 Mn at 2.64 Å, 6 Rh at 2.90–3.13 Å
Volume 54.7 Å³ per formula unit, formation energy -237 kJ/mol

### Li2CN2
Space group I4/mmm (No. 139), 10 atoms in the conventional cell
Cell: a = 3.646 Å, c = 8.681 Å
Li ×4 at 0.5000 0.0000 0.2500; neighbours 4 N at 2.05 Å
C ×2 at 0.0000 0.0000 0.0000; neighbours 2 N at 1.23 Å
N ×4 at 0.0000 0.0000 0.1416; neighbours 1 C at 1.23 Å, 4 Li at 2.05 Å
Volume 57.7 Å³ per formula unit, formation energy -341 kJ/mol

### Zn3Mo2Si3O12
Space group Ia-3d (No. 230), 160 atoms in the conventional cell
Cell: a = 11.833 Å
Zn ×24 at 0.1250 0.0000 0.2500; neighbours 4 O at 2.27 Å
Si ×24 at 0.7500 0.1250 0.0000; neighbours 4 O at 1.64 Å
Mo ×16 at 0.7500 0.2500 0.2500; neighbours 6 O at 2.08 Å
O ×96 at 0.3383 0.0354 0.5579; neighbours 1 Si at 1.64 Å, 1 Mo at 2.08 Å, 1 Zn at 2.27 Å
Volume 207.1 Å³ per formula unit, formation energy -4327 kJ/mol

### CdP2N4
Space group P2_1 (No. 4), 168 atoms in the conventional cell
Cell: a = 16.692 Å, b = 7.643 Å, c = 16.713 Å, β = 119.66 °
Cd: neighbours 3 to 5 N at 2.19–2.58 Å
P: neighbours 4 N at 1.55–1.66 Å
N: neighbours 2 P at 1.55–1.66 Å, 0 to 2 Cd at 2.19–2.58 Å
Volume 77.2 Å³ per formula unit, formation energy -245 kJ/mol

### CsGd
Space group P-6m2 (No. 187), 2 atoms in the conventional cell
Cell: a = 3.823 Å, c = 7.441 Å
Cs ×1 at 0.0000 0.0000 0.0000; neighbours 6 Cs at 3.82 Å, 6 Gd at 4.33 Å
Gd ×1 at 0.6667 0.3333 0.5000; neighbours 6 Gd at 3.82 Å, 6 Cs at 4.33 Å
Volume 94.2 Å³ per formula unit, formation energy 122 kJ/mol

### MgZn3S4
Space group C2/m (No. 12), 16 atoms in the conventional cell
Cell: a = 11.928 Å, b = 3.600 Å, c = 6.230 Å, β = 100.01 °
Mg ×2 at 0.5000 0.5000 0.0000; neighbours 6 S at 2.57 Å
Zn ×4 at 0.2511 0.5000 0.2514; neighbours 6 S at 2.50–2.56 Å
Zn ×2 at 0.5000 0.0000 0.5000; neighbours 6 S at 2.54 Å
S ×4 at 0.1256 0.0000 0.3797; neighbours 5 Zn at 2.50–2.56 Å, 1 Mg at 2.57 Å
S ×4 at 0.1276 0.5000 0.8738; neighbours 4 Zn at 2.52–2.55 Å, 2 Mg at 2.57 Å
Volume 131.7 Å³ per formula unit, formation energy -777 kJ/mol

### LaCl3O3
Space group P2_1/m (No. 11), 14 atoms in the conventional cell
Cell: a = 8.537 Å, b = 4.036 Å, c = 9.299 Å, β = 109.74 °
La ×2 at 0.7509 0.7500 0.0029; neighbours 3 O at 2.38–3.37 Å, 8 Cl at 2.92–3.56 Å
Cl ×2 at 0.5036 0.7500 0.1564; neighbours 3 La at 2.92–2.97 Å
Cl ×2 at 0.8888 0.2500 0.8436; neighbours 3 La at 2.92–2.97 Å
Cl ×2 at 0.8753 0.2500 0.3383; neighbours 1 O at 1.68 Å, 2 La at 3.56 Å
O ×2 at 0.6091 0.7500 0.6177; neighbours 1 O at 1.21 Å, 1 La at 3.37 Å
O ×2 at 0.3068 0.2500 0.4635; neighbours 1 O at 1.21 Å
O ×2 at 0.8047 0.2500 0.1469; neighbours 1 Cl at 1.68 Å, 2 La at 2.38 Å
Volume 150.8 Å³ per formula unit, formation energy -1038 kJ/mol

### CrP4O11
Space group P2_1/c (No. 14), 64 atoms in the conventional cell
Cell: a = 8.368 Å, b = 12.323 Å, c = 11.416 Å, β = 132.57 °
Cr ×4 at 0.5133 0.5268 0.7703; neighbours 6 O at 2.05–2.34 Å
P ×4 at 0.4987 0.7815 0.8934; neighbours 4 O at 1.46–1.62 Å
P ×4 at 0.1391 0.8289 0.8735; neighbours 4 O at 1.45–1.58 Å
P ×4 at 0.1587 0.5048 0.8101; neighbours 4 O at 1.46–1.64 Å
P ×4 at 0.1638 0.1475 0.7671; neighbours 4 O at 1.45–1.58 Å
O ×4 at 0.7309 0.1127 0.9774; neighbours 1 P at 1.45 Å, 1 Cr at 2.34 Å
O ×4 at 0.2832 0.5404 0.9740; neighbours 1 P at 1.46 Å, 1 Cr at 2.32 Å
O ×4 at 0.3461 0.2153 0.9152; neighbours 2 P at 1.55–1.62 Å
O ×4 at 0.5066 0.8872 0.8388; neighbours 1 P at 1.47 Å, 1 Cr at 2.06 Å
O ×4 at 0.5453 0.6796 0.8561; neighbours 1 P at 1.46 Å, 1 Cr at 2.06 Å
O ×4 at 0.7685 0.5737 0.7918; neighbours 1 P at 1.45 Å, 1 Cr at 2.06 Å
O ×4 at 0.2667 0.7646 0.8411; neighbours 2 P at 1.56–1.61 Å
O ×4 at 0.9943 0.7376 0.8603; neighbours 2 P at 1.58 Å
O ×4 at 0.0418 0.0908 0.8091; neighbours 2 P at 1.56–1.64 Å
O ×4 at 0.0223 0.3979 0.7811; neighbours 2 P at 1.56–1.62 Å
O ×4 at 0.2492 0.4842 0.7378; neighbours 1 P at 1.47 Å, 1 Cr at 2.05 Å
Volume 216.7 Å³ per formula unit, formation energy -3587 kJ/mol